# Crystal structures (computed, ±1.2 kcal/mol per atom)

### Mn2TcAl
Space group F-43m (No. 216), 16 atoms in the conventional cell
Cell: a = 5.989 Å
Mn ×4 at 0.7500 0.2500 0.7500
Mn ×4 at 0.0000 0.5000 0.5000
Al ×4 at 0.5000 0.0000 0.0000
Tc ×4 at 0.7500 0.2500 0.2500
Volume 53.7 Å³ per formula unit, formation energy -17 kcal/mol
Same arrangement of atoms: LiOsHg2, Na2LiTa, Li2RhGa, Li2AgGe

### MnTcAl2
Space group Immm (No. 71), 8 atoms in the conventional cell
Cell: a = 3.484 Å, b = 4.159 Å, c = 7.854 Å
Mn ×2 at 0.0000 0.0000 0.5000
Al ×4 at 0.0000 0.5000 0.7497
Tc ×2 at 0.5000 0.5000 0.5000
Volume 56.9 Å³ per formula unit, formation energy -28 kcal/mol